# Crystal structure (computed, ±0.05 eV/atom)

Lu2CdIn
Space group Fm-3m (No. 225), 16 atoms in the conventional cell
Cell: a = 7.271 Å
Lu ×8 at 0.2500 0.7500 0.7500; neighbours 4 In at 3.15 Å, 4 Cd at 3.15 Å, 6 Lu at 3.64 Å
Cd ×4 at 0.5000 0.5000 0.5000; neighbours 8 Lu at 3.15 Å
In ×4 at 0.0000 0.0000 0.0000; neighbours 8 Lu at 3.15 Å
Volume 96.1 Å³ per formula unit, formation energy -0.429 eV/atom